## Crystal structures (calculated, machine-learned potential, ±0.03 eV/atom)

MgZn4V8O16
Space group P1 (No. 1), 29 atoms in the conventional cell
Cell: a = 2.935 Å, b = 9.686 Å, c = 10.375 Å, α = 86.71 °, β = 84.30 °, γ = 89.36 °
Mg ×1; neighbours 6 O at 1.98–2.15 Å
V ×1; neighbours 6 O at 2.02–2.32 Å, 1 V at 2.74 Å
V ×1; neighbours 6 O at 1.95–2.16 Å
V ×1; neighbours 6 O at 1.91–2.17 Å
V ×1; neighbours 6 O at 1.99–2.12 Å, 1 V at 2.74 Å
V ×1; neighbours 6 O at 1.97–2.72 Å
V ×1; neighbours 6 O at 1.95–2.15 Å
V ×1; neighbours 6 O at 1.94–2.20 Å
V ×1; neighbours 5 O at 1.96–2.10 Å
Zn ×1; neighbours 4 O at 1.98–2.06 Å
Zn ×1; neighbours 4 O at 1.97–2.15 Å
Zn ×1; neighbours 4 O at 1.87–1.98 Å
Zn ×1; neighbours 5 O at 2.03–2.22 Å
O ×1; neighbours 2 Mg at 1.98–2.13 Å, 3 V at 2.03–2.08 Å
O ×1; neighbours 3 V at 1.96–2.11 Å, 1 Zn at 2.15 Å
O ×1; neighbours 4 V at 1.95–2.16 Å
O ×1; neighbours 3 V at 1.94–2.10 Å, 1 Zn at 2.06 Å
O ×1; neighbours 3 V at 1.97–2.12 Å, 1 Zn at 1.99 Å
O ×1; neighbours 2 V at 1.97–2.05 Å, 2 Zn at 1.97–2.03 Å
O ×1; neighbours 3 V at 1.95–2.09 Å, 1 Zn at 2.08 Å
O ×1; neighbours 2 V at 1.91–1.97 Å, 2 Zn at 2.03–2.04 Å
O ×1; neighbours 4 V at 1.99–2.02 Å
O ×1; neighbours 1 Mg at 2.03 Å, 4 V at 2.06–2.20 Å
O ×1; neighbours 2 Zn at 1.94–1.98 Å, 3 V at 2.06–2.72 Å, 1 Mg at 2.15 Å
O ×1; neighbours 1 Zn at 1.87 Å, 1 V at 1.94 Å, 2 Mg at 2.02–2.04 Å
O ×1; neighbours 2 V at 1.97–2.32 Å, 2 Zn at 1.98–2.01 Å
O ×1; neighbours 1 Zn at 1.91 Å, 4 V at 2.10–2.15 Å
O ×1; neighbours 3 V at 1.96–2.10 Å, 2 Zn at 2.22 Å
O ×1; neighbours 3 V at 1.99–2.18 Å, 1 Zn at 2.09 Å
Volume 293.0 Å³ per formula unit, formation energy -2.166 eV/atom

---

MgZn6V12O24
Space group P1 (No. 1), 43 atoms in the conventional cell
Cell: a = 5.915 Å, b = 5.936 Å, c = 14.822 Å, α = 93.26 °, β = 90.29 °, γ = 119.67 °
Mg ×1; neighbours 6 O at 1.89–2.41 Å
V ×1; neighbours 6 O at 1.96–2.12 Å
V ×1; neighbours 6 O at 1.98–2.09 Å
V ×1; neighbours 6 O at 2.00–2.05 Å
V ×1; neighbours 6 O at 2.04–2.17 Å, 1 V at 2.71 Å
V ×1; neighbours 6 O at 2.00–2.13 Å
V ×1; neighbours 6 O at 1.99–2.03 Å
V ×1; neighbours 6 O at 1.97–2.13 Å
V ×1; neighbours 6 O at 2.00–2.05 Å
V ×1; neighbours 6 O at 1.95–2.23 Å
V ×1; neighbours 6 O at 1.99–2.02 Å
V ×1; neighbours 6 O at 1.98–2.07 Å
V ×1; neighbours 6 O at 1.99–2.37 Å, 1 V at 2.71 Å
Zn ×1; neighbours 3 O at 1.84–1.92 Å
Zn ×1; neighbours 4 O at 1.96 Å
Zn ×1; neighbours 4 O at 1.89–2.02 Å
Zn ×1; neighbours 4 O at 1.95–1.99 Å
Zn ×1; neighbours 4 O at 1.90–1.99 Å
Zn ×1; neighbours 4 O at 1.96 Å
O ×1; neighbours 1 Zn at 1.92 Å, 3 V at 2.12–2.35 Å, 1 Mg at 2.18 Å
O ×1; neighbours 1 Zn at 1.97 Å, 3 V at 1.97–2.04 Å
O ×1; neighbours 2 Zn at 1.84–1.89 Å, 2 V at 1.96–1.98 Å
O ×1; neighbours 1 Zn at 1.92 Å, 3 V at 2.09–2.37 Å, 1 Mg at 2.29 Å
O ×1; neighbours 1 Zn at 1.98 Å, 3 V at 2.00–2.10 Å
O ×1; neighbours 1 Zn at 1.97 Å, 3 V at 2.00–2.05 Å
O ×1; neighbours 1 Zn at 1.99 Å, 3 V at 2.00–2.13 Å
O ×1; neighbours 1 Mg at 1.95 Å, 4 V at 2.08–2.17 Å
O ×1; neighbours 1 Zn at 1.96 Å, 3 V at 2.00–2.04 Å
O ×1; neighbours 1 Zn at 1.99 Å, 3 V at 2.00–2.02 Å
O ×1; neighbours 1 Zn at 1.98 Å, 3 V at 2.01–2.09 Å
O ×1; neighbours 1 Zn at 1.97 Å, 3 V at 2.01–2.05 Å
O ×1; neighbours 1 Zn at 1.96 Å, 3 V at 1.99–2.04 Å
O ×1; neighbours 1 Zn at 1.96 Å, 3 V at 1.99–2.04 Å
O ×1; neighbours 1 Zn at 1.96 Å, 3 V at 2.00–2.02 Å
O ×1; neighbours 1 Zn at 1.90 Å, 3 V at 2.00–2.03 Å
O ×1; neighbours 1 Mg at 1.89 Å, 3 V at 1.95–2.04 Å
O ×1; neighbours 1 Zn at 1.96 Å, 3 V at 1.99–2.02 Å
O ×1; neighbours 1 Zn at 1.97 Å, 3 V at 2.01–2.04 Å
O ×1; neighbours 1 Zn at 1.95 Å, 3 V at 1.99–2.06 Å
O ×1; neighbours 1 Zn at 2.02 Å, 3 V at 2.07–2.23 Å, 1 Mg at 2.25 Å
O ×1; neighbours 1 Zn at 1.97 Å, 3 V at 1.99–2.03 Å
O ×1; neighbours 3 V at 1.97–1.99 Å, 1 Zn at 1.99 Å
O ×1; neighbours 1 Zn at 2.00 Å, 3 V at 2.10–2.20 Å, 1 Mg at 2.41 Å
Volume 451.2 Å³ per formula unit, formation energy -2.317 eV/atom

---

MgZn6V12O24
Space group P3m1 (No. 156), 43 atoms in the conventional cell
Cell: a = 5.890 Å, c = 15.010 Å
Mg ×1; neighbours 6 O at 2.05–2.10 Å
V ×3; neighbours 6 O at 1.98–2.04 Å
V ×3; neighbours 6 O at 2.02–2.08 Å
V ×1; neighbours 6 O at 2.03–2.12 Å
V ×3; neighbours 6 O at 1.99–2.05 Å, 2 V at 2.84 Å
V ×1; neighbours 6 O at 2.08–2.15 Å
V ×1; neighbours 4 O at 1.89–1.92 Å
Zn ×1; neighbours 4 O at 1.94–2.00 Å
Zn ×1; neighbours 4 O at 1.79–2.04 Å
Zn ×1; neighbours 6 O at 2.09–2.11 Å
Zn ×1; neighbours 4 O at 1.98–2.01 Å
Zn ×1; neighbours 4 O at 1.99–2.01 Å
Zn ×1; neighbours 4 O at 1.81–2.04 Å
O ×3; neighbours 2 Zn at 1.94–2.09 Å, 2 V at 1.98 Å
O ×1; neighbours 1 Zn at 1.79 Å, 3 V at 1.98 Å
O ×3; neighbours 1 Zn at 1.99 Å, 3 V at 2.03–2.04 Å
O ×3; neighbours 1 Zn at 2.04 Å, 3 V at 2.08–2.12 Å, 1 Mg at 2.10 Å
O ×1; neighbours 4 V at 1.92–2.04 Å
O ×1; neighbours 1 Zn at 2.01 Å, 3 V at 2.02 Å
O ×3; neighbours 1 Zn at 2.04 Å, 1 Mg at 2.05 Å, 3 V at 2.06–2.15 Å
O ×3; neighbours 1 Zn at 1.98 Å, 3 V at 2.02–2.08 Å
O ×1; neighbours 1 Zn at 2.01 Å, 3 V at 2.02 Å
O ×1; neighbours 3 V at 1.99 Å, 1 Zn at 2.00 Å
O ×3; neighbours 3 V at 1.89–2.05 Å, 1 Zn at 2.11 Å
O ×1; neighbours 1 Zn at 1.81 Å, 3 V at 1.99 Å
Volume 451.1 Å³ per formula unit, formation energy -2.302 eV/atom

---

MgW4O12
Space group C2 (No. 5), 34 atoms in the conventional cell
Cell: a = 10.487 Å, b = 7.470 Å, c = 7.387 Å, β = 134.74 °
Mg ×2; neighbours 6 O at 2.11–2.36 Å
W ×4; neighbours 6 O at 1.84–1.96 Å
W ×4; neighbours 6 O at 1.85–1.96 Å
O ×4; neighbours 2 W at 1.85–1.96 Å
O ×4; neighbours 2 W at 1.89–1.96 Å, 1 Mg at 2.36 Å
O ×4; neighbours 2 W at 1.94–1.96 Å, 1 Mg at 2.11 Å
O ×4; neighbours 2 W at 1.86–1.93 Å
O ×4; neighbours 2 W at 1.93–1.96 Å, 1 Mg at 2.11 Å
O ×4; neighbours 2 W at 1.84–1.95 Å
Volume 205.5 Å³ per formula unit, formation energy -2.258 eV/atom